# Crystal structures (calculated, ±3 kJ/mol per atom)

Ag2MgBr2O4
Space group Pm (No. 6), 9 atoms in the conventional cell
Cell: a = 3.839 Å, b = 3.356 Å, c = 12.251 Å, β = 95.81 °
Mg ×1; neighbours 5 O at 2.06–2.52 Å, 1 Br at 3.02 Å
Ag ×1; neighbours 5 Br at 2.76–2.80 Å
Ag ×1; neighbours 5 Br at 2.77–2.80 Å
Br ×1; neighbours 5 Ag at 2.76–2.80 Å, 1 Mg at 3.02 Å
Br ×1; neighbours 5 Ag at 2.77–2.80 Å
O ×1; neighbours 1 O at 1.48 Å, 2 Mg at 2.07 Å
O ×1; neighbours 1 O at 1.21 Å
O ×1; neighbours 1 O at 1.48 Å, 2 Mg at 2.06 Å
O ×1; neighbours 1 O at 1.21 Å, 1 Mg at 2.52 Å
Volume 157.0 Å³ per formula unit, formation energy -559 kJ/mol

AgBrO4
Space group I4_1/a (No. 88), 24 atoms in the conventional cell
Cell: a = 5.092 Å, c = 12.549 Å
Ag ×4; neighbours 8 O at 2.52–2.70 Å
Br ×4; neighbours 4 O at 1.62 Å
O ×16; neighbours 1 Br at 1.62 Å, 2 Ag at 2.52–2.70 Å
Volume 81.4 Å³ per formula unit, formation energy 101 kJ/mol

AgBrO2
Space group P1 (No. 1), 8 atoms in the conventional cell
Cell: a = 4.227 Å, b = 5.344 Å, c = 8.631 Å, α = 87.87 °, β = 75.87 °, γ = 80.82 °
Ag ×1; neighbours 3 Br at 2.56–2.71 Å
Ag ×1; neighbours 3 Br at 2.56–2.71 Å
Br ×1; neighbours 3 Ag at 2.56–2.71 Å
Br ×1; neighbours 3 Ag at 2.56–2.71 Å
O ×1; neighbours 1 O at 1.21 Å
O ×1; neighbours 1 O at 1.21 Å
O ×1; neighbours 1 O at 1.21 Å
O ×1; neighbours 1 O at 1.21 Å
Volume 93.3 Å³ per formula unit, formation energy -74 kJ/mol

AgBrO4
Space group P2_1/c (No. 14), 24 atoms in the conventional cell
Cell: a = 5.874 Å, b = 8.171 Å, c = 8.959 Å, β = 126.32 °
Ag ×4; neighbours 6 O at 2.42–2.74 Å
Br ×4; neighbours 4 O at 1.60–1.62 Å
O ×4; neighbours 1 Br at 1.62 Å, 1 Ag at 2.46 Å
O ×4; neighbours 1 Br at 1.62 Å, 2 Ag at 2.44–2.74 Å
O ×4; neighbours 1 Br at 1.62 Å, 2 Ag at 2.42–2.59 Å
O ×4; neighbours 1 Br at 1.60 Å, 1 Ag at 2.51 Å
Volume 86.6 Å³ per formula unit, formation energy 105 kJ/mol

* * *

# Crystal structures (±0.03 eV/atom)

AgBrO2
Space group P2_1/m (No. 11), 8 atoms in the conventional cell
Cell: a = 3.941 Å, b = 3.857 Å, c = 11.626 Å, β = 98.70 °
Ag ×2 at 0.6694 0.2500 0.9075; neighbours 5 Br at 2.78–2.84 Å
Br ×2 at 0.8505 0.2500 0.1480; neighbours 5 Ag at 2.78–2.84 Å
O ×2 at 0.2614 0.2500 0.5746; neighbours 1 O at 1.21 Å
O ×2 at 0.4527 0.7500 0.3705; neighbours 1 O at 1.21 Å
Volume 87.3 Å³ per formula unit, formation energy −0.223 eV/atom

AgW2Br6O2
Space group Cm (No. 8), 22 atoms in the conventional cell
Cell: a = 13.642 Å, b = 3.767 Å, c = 10.761 Å, β = 112.64 °
Ag ×2 at 0.2325 0.5000 0.4654; neighbours 6 Br at 2.78–2.92 Å
W ×2 at 0.4288 0.5000 0.8575; neighbours 2 O at 1.88 Å, 4 Br at 2.53–2.54 Å
W ×2 at 0.5702 0.5000 0.1397; neighbours 2 O at 1.88 Å, 4 Br at 2.51–2.57 Å
Br ×2 at 0.2296 0.5000 0.7219; neighbours 1 W at 2.54 Å, 1 Ag at 2.78 Å
Br ×2 at 0.7709 0.5000 0.2820; neighbours 1 W at 2.57 Å, 2 Ag at 2.92 Å
Br ×2 at 0.8708 0.0000 0.0547; neighbours 2 W at 2.51–2.53 Å
Br ×2 at 0.1293 0.0000 0.9448; neighbours 2 W at 2.52 Å
Br ×2 at 0.9471 0.0000 0.6318; neighbours 1 W at 2.54 Å, 1 Ag at 2.78 Å
Br ×2 at 0.0561 0.0000 0.3706; neighbours 1 W at 2.57 Å, 2 Ag at 2.91 Å
O ×2 at 0.4299 0.0000 0.8602; neighbours 2 W at 1.88 Å
O ×2 at 0.5700 0.0000 0.1390; neighbours 2 W at 1.88 Å
Volume 255.2 Å³ per formula unit, formation energy −0.977 eV/atom

Rb2AgPrBr6
Space group Fm-3m (No. 225), 40 atoms in the conventional cell
Cell: a = 11.255 Å
Rb ×8 at 0.7500 0.2500 0.2500; neighbours 12 Br at 3.98 Å
Pr ×4 at 0.0000 0.0000 0.5000; neighbours 6 Br at 2.84 Å
Ag ×4 at 0.5000 0.0000 0.5000; neighbours 6 Br at 2.79 Å
Br ×24 at 0.7477 0.0000 0.5000; neighbours 1 Ag at 2.79 Å, 1 Pr at 2.84 Å, 4 Rb at 3.98 Å
Volume 356.4 Å³ per formula unit, formation energy −1.748 eV/atom

Rb2AgBr3
Space group Pnma (No. 62), 24 atoms in the conventional cell
Cell: a = 9.503 Å, b = 4.598 Å, c = 18.451 Å
Rb ×4 at 0.9256 0.2500 0.2130; neighbours 7 Br at 3.41–3.55 Å
Rb ×4 at 0.2549 0.2500 0.5414; neighbours 7 Br at 3.35–3.57 Å
Ag ×4 at 0.1275 0.7500 0.3663; neighbours 4 Br at 2.68–2.71 Å
Br ×4 at 0.1165 0.2500 0.9271; neighbours 1 Ag at 2.68 Å, 5 Rb at 3.35–3.48 Å
Br ×4 at 0.1902 0.7500 0.2241; neighbours 1 Ag at 2.69 Å, 5 Rb at 3.41 Å
Br ×4 at 0.0057 0.7500 0.5979; neighbours 2 Ag at 2.71 Å, 4 Rb at 3.46–3.57 Å
Volume 201.5 Å³ per formula unit, formation energy −1.517 eV/atom

Rb2AgScBr6
Space group Fm-3m (No. 225), 40 atoms in the conventional cell
Cell: a = 10.812 Å
Rb ×8 at 0.7500 0.2500 0.2500; neighbours 12 Br at 3.82 Å
Sc ×4 at 0.0000 0.5000 0.5000; neighbours 6 Br at 2.62 Å
Ag ×4 at 0.0000 0.5000 0.0000; neighbours 6 Br at 2.79 Å
Br ×24 at 0.7423 0.5000 0.0000; neighbours 1 Sc at 2.62 Å, 1 Ag at 2.79 Å, 4 Rb at 3.82 Å
Volume 316.0 Å³ per formula unit, formation energy −1.710 eV/atom

Rb2AgTaBr6
Space group Fm-3m (No. 225), 40 atoms in the conventional cell
Cell: a = 10.791 Å
Rb ×8 at 0.7500 0.2500 0.7500; neighbours 12 Br at 3.82 Å
Ta ×4 at 0.0000 0.0000 0.0000; neighbours 6 Br at 2.61 Å
Ag ×4 at 0.5000 0.0000 0.0000; neighbours 6 Br at 2.78 Å
Br ×24 at 0.7579 0.5000 0.5000; neighbours 1 Ta at 2.61 Å, 1 Ag at 2.78 Å, 4 Rb at 3.82 Å
Volume 314.2 Å³ per formula unit, formation energy −1.205 eV/atom